## Crystal structures (computed, from a machine-learned potential, ±0.7 kcal/mol per atom)

### Li3VSiO5
Space group P-1 (No. 2), 20 atoms in the conventional cell
Cell: a = 4.980 Å, b = 5.703 Å, c = 6.146 Å, α = 75.58 °, β = 76.24 °, γ = 74.65 °
Li ×2 at 0.5172 0.2388 0.9903; neighbours 6 O at 1.93–2.41 Å
Li ×2 at 0.3069 0.4585 0.3975; neighbours 6 O at 1.96–2.35 Å
Li ×2 at 0.3229 0.9503 0.3907; neighbours 6 O at 1.98–2.16 Å
V ×2 at 0.9020 0.3412 0.2191; neighbours 6 O at 1.94–2.05 Å
Si ×2 at 0.8953 0.8485 0.2120; neighbours 6 O at 1.74–1.89 Å
O ×2 at 0.6474 0.1179 0.2828; neighbours 1 Si at 1.77 Å, 1 V at 1.94 Å, 4 Li at 1.96–2.35 Å
O ×2 at 0.6416 0.6682 0.2849; neighbours 1 Si at 1.74 Å, 4 Li at 1.93–2.19 Å, 1 V at 2.04 Å
O ×2 at 0.1622 0.0419 0.0925; neighbours 2 Si at 1.85–1.89 Å, 3 Li at 2.01–2.23 Å, 1 V at 2.05 Å
O ×2 at 0.0002 0.7569 0.4767; neighbours 1 Si at 1.74 Å, 1 V at 1.95 Å, 4 Li at 2.04–2.16 Å
O ×2 at 0.1552 0.5820 0.1079; neighbours 1 Si at 1.86 Å, 3 Li at 1.99–2.41 Å, 2 V at 2.00–2.02 Å
Volume 80.1 Å³ per formula unit, formation energy -609 kcal/mol

---

### LiVSiO4
Space group Imma (No. 74), 28 atoms in the conventional cell
Cell: a = 5.418 Å, b = 5.775 Å, c = 8.280 Å
Li ×4 at 0.5000 0.7500 0.1201; neighbours 4 O at 1.91–2.02 Å
V ×4 at 0.5000 0.5000 0.5000; neighbours 6 O at 1.97–2.05 Å
Si ×4 at 0.2500 0.7500 0.7500; neighbours 6 O at 1.78–1.81 Å
O ×8 at 0.2595 0.7500 0.5355; neighbours 1 Si at 1.78 Å, 1 Li at 1.91 Å, 2 V at 1.97 Å
O ×8 at 0.5000 0.5419 0.7461; neighbours 2 Si at 1.81 Å, 1 Li at 2.02 Å, 1 V at 2.05 Å
Volume 64.8 Å³ per formula unit, formation energy -446 kcal/mol